## Polymorphs of NBr (computed, ±1.3 kJ/mol)

a) P2_1/m, 54.6 Å³ per formula unit, energy above the lowest 0.0 kJ/mol
   Br: 1 N at 1.77 Å
   N: 1 Br at 1.77 Å

b) Cm, 55.1 Å³ per formula unit, energy above the lowest 0.2 kJ/mol
   Br: 1 N at 1.77 Å
   N: 1 Br at 1.77 Å

c) Fm-3m, 29.5 Å³ per formula unit, energy above the lowest 116.6 kJ/mol